Relaxed crystal structures (calculated, from a machine-learned potential, ±4 kJ/mol per atom)

### Ba2MgHoRuO6
Space group P1 (No. 1), 11 atoms in the conventional cell
Cell: a = 5.847 Å, b = 5.906 Å, c = 5.983 Å, α = 89.28 °, β = 68.65 °, γ = 60.84 °
Ba ×1 at 0.5158 0.7111 0.2392; neighbours 10 O at 2.73–3.33 Å
Ba ×1 at 0.4005 0.2866 0.8771; neighbours 9 O at 2.50–3.26 Å
Ho ×1 at 0.9948 0.4963 0.5119; neighbours 6 O at 2.16–2.45 Å
Mg ×1 at 0.8387 0.0458 0.3862; neighbours 4 O at 1.91–2.00 Å
Ru ×1 at 0.0686 0.9753 0.9058; neighbours 5 O at 1.91–2.27 Å
O ×1 at 0.4863 0.7521 0.7201; neighbours 1 Ru at 1.96 Å, 1 Ho at 2.38 Å, 4 Ba at 2.83–3.17 Å
O ×1 at 0.0129 0.7187 0.1637; neighbours 1 Mg at 1.92 Å, 1 Ru at 2.20 Å, 1 Ho at 2.45 Å, 3 Ba at 2.50–3.11 Å
O ×1 at 0.9127 0.3185 0.8266; neighbours 1 Ru at 1.91 Å, 1 Ho at 2.16 Å, 3 Ba at 2.75–3.00 Å
O ×1 at 0.0816 0.1765 0.2185; neighbours 1 Mg at 1.91 Å, 1 Ru at 2.27 Å, 1 Ho at 2.33 Å, 3 Ba at 2.54–3.23 Å
O ×1 at 0.4590 0.2800 0.3984; neighbours 1 Mg at 1.93 Å, 1 Ho at 2.18 Å, 4 Ba at 2.76–3.33 Å
O ×1 at 0.9688 0.8641 0.6379; neighbours 1 Mg at 2.00 Å, 1 Ru at 2.10 Å, 1 Ho at 2.22 Å, 2 Ba at 2.80–2.90 Å
Volume 164.5 Å³ per formula unit, formation energy -2668 kJ/mol

### Ba2MgHoRuO6
Space group P1 (No. 1), 11 atoms in the conventional cell
Cell: a = 5.734 Å, b = 5.746 Å, c = 6.380 Å, α = 63.96 °, β = 63.44 °, γ = 60.53 °
Ba ×1 at 0.6558 0.6019 0.1437; neighbours 9 O at 2.64–3.15 Å
Ba ×1 at 0.4147 0.3592 0.8650; neighbours 9 O at 2.71–3.16 Å
Ho ×1 at 0.2052 0.1532 0.4928; neighbours 6 O at 2.20–2.25 Å
Mg ×1 at 0.8601 0.8002 0.5330; neighbours 6 O at 2.12–2.21 Å
Ru ×1 at 0.0326 0.9770 0.0125; neighbours 6 O at 2.03–2.16 Å
O ×1 at 0.1421 0.0202 0.2507; neighbours 1 Ru at 2.03 Å, 1 Mg at 2.21 Å, 1 Ho at 2.22 Å, 3 Ba at 2.76–3.15 Å
O ×1 at 0.4400 0.8637 0.7713; neighbours 1 Ru at 2.10 Å, 1 Mg at 2.14 Å, 1 Ho at 2.25 Å, 3 Ba at 2.66–3.08 Å
O ×1 at 0.6414 0.0797 0.2515; neighbours 1 Ru at 2.03 Å, 1 Mg at 2.21 Å, 1 Ho at 2.21 Å, 3 Ba at 2.77–3.07 Å
O ×1 at 0.0788 0.5819 0.2534; neighbours 1 Ru at 2.07 Å, 1 Mg at 2.18 Å, 1 Ho at 2.20 Å, 3 Ba at 2.75–3.11 Å
O ×1 at 0.9113 0.9318 0.7716; neighbours 1 Ru at 2.10 Å, 1 Mg at 2.15 Å, 1 Ho at 2.25 Å, 3 Ba at 2.65–3.16 Å
O ×1 at 0.9826 0.3916 0.7691; neighbours 1 Mg at 2.12 Å, 1 Ru at 2.16 Å, 1 Ho at 2.24 Å, 3 Ba at 2.64–3.12 Å
Volume 157.1 Å³ per formula unit, formation energy -2874 kJ/mol

### Ba3Ho2MoO9
Space group C2/c (No. 15), 60 atoms in the conventional cell
Cell: a = 10.409 Å, b = 5.947 Å, c = 14.659 Å, β = 90.64 °
Ba ×8 at 0.3340 0.0002 0.5868; neighbours 12 O at 2.70–3.25 Å
Ba ×4 at 0.0000 0.0015 0.2500; neighbours 12 O at 2.70–3.32 Å
Ho ×8 at 0.1675 0.4982 0.6661; neighbours 6 O at 2.15–2.32 Å
Mo ×4 at 0.0000 0.0000 0.0000; neighbours 6 O at 1.92 Å
O ×8 at 0.2318 0.1989 0.7345; neighbours 2 Ho at 2.15 Å, 4 Ba at 2.70–3.32 Å
O ×8 at 0.4117 0.6952 0.4152; neighbours 1 Mo at 1.93 Å, 1 Ho at 2.32 Å, 4 Ba at 2.81–3.21 Å
O ×8 at 0.0657 0.7391 0.0622; neighbours 1 Mo at 1.92 Å, 1 Ho at 2.32 Å, 4 Ba at 2.82–3.24 Å
O ×8 at 0.3493 0.5008 0.5757; neighbours 1 Mo at 1.93 Å, 1 Ho at 2.32 Å, 4 Ba at 2.98–3.04 Å
O ×4 at 0.5000 0.9907 0.2500; neighbours 2 Ho at 2.15 Å, 4 Ba at 2.91–3.04 Å
Volume 226.8 Å³ per formula unit, formation energy -4677 kJ/mol

### Ba2HoNbO6
Space group Fm-3m (No. 225), 40 atoms in the conventional cell
Cell: a = 8.410 Å
Ba ×8 at 0.2500 0.2500 0.7500; neighbours 12 O at 2.98 Å
Ho ×4 at 0.5000 0.0000 0.0000; neighbours 6 O at 2.22 Å
Nb ×4 at 0.0000 0.0000 0.0000; neighbours 6 O at 1.99 Å
O ×24 at 0.5000 0.2638 0.0000; neighbours 1 Nb at 1.99 Å, 1 Ho at 2.22 Å, 4 Ba at 2.98 Å
Volume 148.7 Å³ per formula unit, formation energy -3327 kJ/mol

### BaHo2O4
Space group Pm (No. 6), 7 atoms in the conventional cell
Cell: a = 5.822 Å, b = 3.457 Å, c = 6.589 Å, β = 110.80 °
Ba ×1 at 0.4728 0.5000 0.1634; neighbours 6 O at 2.55–2.77 Å
Ho ×1 at 0.1535 0.0000 0.6167; neighbours 6 O at 2.24–2.37 Å
Ho ×1 at 0.6889 0.5000 0.7099; neighbours 6 O at 2.18–2.35 Å
O ×1 at 0.0892 0.5000 0.8212; neighbours 3 Ho at 2.18–2.30 Å, 1 Ba at 2.55 Å
O ×1 at 0.7411 0.0000 0.4884; neighbours 3 Ho at 2.24–2.35 Å, 2 Ba at 2.76 Å
O ×1 at 0.5609 0.0000 0.8708; neighbours 3 Ho at 2.29–2.37 Å, 2 Ba at 2.77 Å
O ×1 at 0.2880 0.5000 0.4729; neighbours 3 Ho at 2.24–2.30 Å, 1 Ba at 2.62 Å
Volume 124.0 Å³ per formula unit, formation energy -2403 kJ/mol

### Ba2HoPaO6
Space group Fm-3m (No. 225), 40 atoms in the conventional cell
Cell: a = 8.756 Å
Ba ×8 at 0.7500 0.2500 0.2500; neighbours 12 O at 3.10 Å
Ho ×4 at 0.0000 0.0000 0.0000; neighbours 6 O at 2.22 Å
Pa ×4 at 0.0000 0.5000 0.0000; neighbours 6 O at 2.16 Å
O ×24 at 0.7467 0.0000 0.0000; neighbours 1 Pa at 2.16 Å, 1 Ho at 2.22 Å, 4 Ba at 3.10 Å
Volume 167.9 Å³ per formula unit, formation energy -3564 kJ/mol